Relaxed crystal structures (computed, from a machine-learned potential, ±1.2 kcal/mol per atom)

LiFe2O4
Space group P2/m (No. 10), 7 atoms in the conventional cell
Cell: a = 5.006 Å, b = 2.891 Å, c = 5.032 Å, β = 108.03 °
Li ×1 at 0.5000 0.5000 0.5000; neighbours 6 O at 2.06–2.13 Å
Fe ×1 at 0.5000 0.0000 0.0000; neighbours 6 O at 1.86–1.90 Å
Fe ×1 at 0.0000 0.5000 0.0000; neighbours 6 O at 2.01 Å
O ×2 at 0.2570 0.0000 0.2155; neighbours 3 Fe at 1.86–2.01 Å, 2 Li at 2.13 Å
O ×2 at 0.2874 0.5000 0.7919; neighbours 3 Fe at 1.90–2.02 Å, 1 Li at 2.06 Å
Volume 69.2 Å³ per formula unit, formation energy -263 kcal/mol

CsFe2P5O16
Space group Pc (No. 7), 48 atoms in the conventional cell
Cell: a = 7.496 Å, b = 9.346 Å, c = 10.255 Å, β = 112.23 °
Cs ×2 at 0.0013 0.1979 0.7461; neighbours 15 O at 3.12–3.94 Å
Fe ×2 at 0.3774 0.8598 0.0335; neighbours 6 O at 1.92–2.09 Å
Fe ×2 at 0.9353 0.6302 0.6410; neighbours 6 O at 1.93–2.08 Å
P ×2 at 0.1234 0.5832 0.9744; neighbours 4 O at 1.50–1.62 Å
P ×2 at 0.5179 0.5419 0.0132; neighbours 4 O at 1.49–1.61 Å
P ×2 at 0.5698 0.2955 0.8743; neighbours 4 O at 1.47–1.60 Å
P ×2 at 0.6196 0.1391 0.1304; neighbours 4 O at 1.49–1.60 Å
P ×2 at 0.2850 0.1273 0.2002; neighbours 4 O at 1.50–1.62 Å
O ×2 at 0.0107 0.5332 0.0590; neighbours 1 P at 1.50 Å, 1 Fe at 1.93 Å, 1 Cs at 3.18 Å
O ×2 at 0.0464 0.5352 0.8231; neighbours 1 P at 1.50 Å, 1 Fe at 1.95 Å, 1 Cs at 3.24 Å
O ×2 at 0.1519 0.7429 0.9904; neighbours 1 P at 1.51 Å, 1 Fe at 1.92 Å, 1 Cs at 3.27 Å
O ×2 at 0.3323 0.5067 0.0451; neighbours 2 P at 1.58–1.62 Å
O ×2 at 0.6885 0.4797 0.1270; neighbours 1 P at 1.49 Å, 1 Fe at 2.07 Å, 1 Cs at 3.73 Å
O ×2 at 0.5200 0.6978 0.9824; neighbours 1 P at 1.49 Å, 1 Fe at 2.03 Å, 1 Cs at 3.73 Å
O ×2 at 0.4836 0.4521 0.8720; neighbours 2 P at 1.60 Å
O ×2 at 0.7848 0.2995 0.9364; neighbours 1 P at 1.49 Å, 1 Fe at 2.08 Å, 1 Cs at 3.12 Å
O ×2 at 0.2342 0.9870 0.5872; neighbours 1 P at 1.52 Å, 1 Fe at 1.99 Å, 2 Cs at 3.43–3.69 Å
O ×2 at 0.1597 0.7423 0.6536; neighbours 1 P at 1.50 Å, 1 Fe at 1.94 Å, 1 Cs at 3.93 Å
O ×2 at 0.3009 0.9332 0.8407; neighbours 1 P at 1.51 Å, 1 Fe at 1.96 Å, 1 Cs at 3.23 Å
O ×2 at 0.5004 0.8196 0.7212; neighbours 2 P at 1.56–1.62 Å
O ×2 at 0.8165 0.7995 0.6962; neighbours 1 P at 1.49 Å, 1 Fe at 2.00 Å, 1 Cs at 3.94 Å
O ×2 at 0.6146 0.0192 0.6056; neighbours 1 P at 1.50 Å, 1 Fe at 2.00 Å, 1 Cs at 3.18 Å
O ×2 at 0.4980 0.7855 0.4831; neighbours 2 P at 1.60 Å, 1 Cs at 3.60 Å
O ×2 at 0.4722 0.7683 0.2338; neighbours 1 P at 1.47 Å, 1 Fe at 2.09 Å, 2 Cs at 3.59–3.93 Å
Volume 332.5 Å³ per formula unit, formation energy -1319 kcal/mol

BaCa2I6
Space group P4_2/mnm (No. 136), 18 atoms in the conventional cell
Cell: a = 7.544 Å, c = 14.412 Å
Ba ×2 at 0.5000 0.5000 0.0000; neighbours 6 I at 3.36–3.40 Å
Ca ×4 at 0.5000 0.5000 0.3327; neighbours 6 I at 3.11–3.14 Å
I ×8 at 0.7065 0.2935 0.1795; neighbours 2 Ca at 3.12–3.14 Å, 1 Ba at 3.40 Å
I ×4 at 0.6847 0.3153 0.5000; neighbours 2 Ca at 3.11 Å, 1 Ba at 3.36 Å
Volume 410.1 Å³ per formula unit, formation energy -388 kcal/mol

TmCu2Ge2
Space group I4/mmm (No. 139), 10 atoms in the conventional cell
Cell: a = 4.104 Å, c = 9.866 Å
Tm ×2 at 0.5000 0.5000 0.5000; neighbours 10 Cu at 3.13–3.77 Å, 8 Ge at 3.21 Å, 4 Tm at 4.10 Å
Cu ×4 at 0.0000 0.0000 0.3819; neighbours 1 Cu at 2.33 Å, 4 Ge at 2.43 Å, 5 Tm at 3.13–3.77 Å
Ge ×4 at 0.0000 0.5000 0.2500; neighbours 4 Cu at 2.43 Å, 4 Tm at 3.21 Å
Volume 83.1 Å³ per formula unit, formation energy -41 kcal/mol

MgRuZn2
Space group Imm2 (No. 44), 8 atoms in the conventional cell
Cell: a = 3.370 Å, b = 4.087 Å, c = 8.443 Å
Mg ×2 at 0.5000 0.0000 0.3771; neighbours 8 Zn at 2.65–2.88 Å, 4 Ru at 2.73–2.91 Å, 2 Mg at 3.37 Å
Zn ×2 at 0.0000 0.5000 0.3738; neighbours 4 Ru at 2.65–2.99 Å, 4 Mg at 2.65 Å, 4 Zn at 2.66–2.98 Å
Zn ×2 at 0.0000 0.0000 0.1172; neighbours 4 Ru at 2.65 Å, 4 Zn at 2.66–2.98 Å, 4 Mg at 2.77–2.88 Å
Ru ×2 at 0.5000 0.5000 0.1319; neighbours 8 Zn at 2.65–2.99 Å, 4 Mg at 2.73–2.91 Å, 2 Ru at 3.37 Å
Volume 58.1 Å³ per formula unit, formation energy -7 kcal/mol

TbHSe
Space group P-6m2 (No. 187), 3 atoms in the conventional cell
Cell: a = 3.821 Å, c = 3.905 Å
Tb ×1 at 0.6667 0.3333 0.0000; neighbours 3 H at 2.21 Å, 6 Se at 2.95 Å
H ×1 at 0.0000 0.0000 0.0000; neighbours 3 Tb at 2.21 Å
Se ×1 at 0.3333 0.6667 0.5000; neighbours 6 Tb at 2.95 Å
Volume 49.4 Å³ per formula unit, formation energy -114 kcal/mol

CrO2
Space group Pa-3 (No. 205), 12 atoms in the conventional cell
Cell: a = 4.704 Å
Cr ×4 at 0.5000 0.5000 0.0000; neighbours 6 O at 1.93 Å
O ×8 at 0.1470 0.8530 0.3530; neighbours 3 Cr at 1.93 Å
Volume 26.0 Å³ per formula unit, formation energy -129 kcal/mol

Ba4ZrNb9O18
Space group I4/mmm (No. 139), 64 atoms in the conventional cell
Cell: a = 5.892 Å, c = 24.517 Å
Ba ×8 at 0.0000 0.5000 0.0852; neighbours 12 O at 2.84–2.95 Å
Zr ×2 at 0.5000 0.5000 0.5000; neighbours 6 O at 2.04–2.14 Å
Nb ×4 at 0.0000 0.0000 0.1691; neighbours 5 O at 2.09–2.11 Å, 4 Nb at 2.88 Å
Nb ×4 at 0.5000 0.5000 0.1690; neighbours 5 O at 2.09–2.17 Å, 4 Nb at 2.88 Å
Nb ×8 at 0.2500 0.2500 0.2500; neighbours 4 O at 2.08–2.11 Å, 4 Nb at 2.88 Å
Nb ×2 at 0.0000 0.0000 0.5000; neighbours 6 O at 1.97–2.03 Å
O ×8 at 0.7437 0.7437 0.0000; neighbours 1 Nb at 2.03 Å, 1 Zr at 2.14 Å, 4 Ba at 2.95 Å
O ×4 at 0.0000 0.0000 0.0832; neighbours 1 Zr at 2.04 Å, 1 Nb at 2.11 Å, 4 Ba at 2.95 Å
O ×4 at 0.5000 0.5000 0.0803; neighbours 2 Nb at 1.97–2.17 Å, 4 Ba at 2.95 Å
O ×4 at 0.5000 0.0000 0.2500; neighbours 4 Nb at 2.08 Å
O ×16 at 0.7500 0.7500 0.1641; neighbours 3 Nb at 2.09–2.11 Å, 2 Ba at 2.84 Å
Volume 425.6 Å³ per formula unit, formation energy -2143 kcal/mol

---

Relaxed crystal structures (±0.03 eV/atom)

Lu2Fe3O7
Space group P6_3/mmc (No. 194), 24 atoms in the conventional cell
Cell: a = 3.425 Å, c = 28.494 Å
Lu ×4 at 0.6667 0.3333 0.6469; neighbours 7 O at 2.21–2.94 Å
Fe ×4 at 0.6667 0.3333 0.0415; neighbours 5 O at 1.94–2.13 Å
Fe ×2 at 0.0000 0.0000 0.7500; neighbours 5 O at 1.95–1.98 Å
O ×4 at 0.0000 0.0000 0.6814; neighbours 1 Fe at 1.95 Å, 3 Lu at 2.21 Å
O ×4 at 0.6667 0.3333 0.5333; neighbours 4 Fe at 1.99–2.13 Å
O ×4 at 0.6667 0.3333 0.1097; neighbours 1 Fe at 1.94 Å, 3 Lu at 2.24 Å
O ×2 at 0.6667 0.3333 0.7500; neighbours 3 Fe at 1.98 Å, 2 Lu at 2.94 Å
Volume 144.7 Å³ per formula unit, formation energy -2.604 eV/atom

---

Sr2Cu2YFeO7
Space group Pmmm (No. 47), 13 atoms in the conventional cell
Cell: a = 3.749 Å, b = 3.813 Å, c = 11.326 Å
Sr ×2 at 0.5000 0.5000 0.8084; neighbours 10 O at 2.70–2.87 Å
Y ×1 at 0.5000 0.5000 0.5000; neighbours 8 O at 2.37–2.38 Å
Fe ×1 at 0.0000 0.0000 0.0000; neighbours 4 O at 1.80–1.91 Å
Cu ×2 at 0.0000 0.0000 0.6447; neighbours 5 O at 1.89–2.22 Å
O ×1 at 0.0000 0.5000 0.0000; neighbours 2 Fe at 1.91 Å, 4 Sr at 2.87 Å
O ×2 at 0.0000 0.0000 0.8408; neighbours 1 Fe at 1.80 Å, 1 Cu at 2.22 Å, 4 Sr at 2.70 Å
O ×2 at 0.0000 0.5000 0.6276; neighbours 2 Cu at 1.92 Å, 2 Y at 2.37 Å, 2 Sr at 2.78 Å
O ×2 at 0.5000 0.0000 0.6265; neighbours 2 Cu at 1.89 Å, 2 Y at 2.38 Å, 2 Sr at 2.81 Å
Volume 161.9 Å³ per formula unit, formation energy -2.287 eV/atom

---

Fe3O4F2
Space group C2/m (No. 12), 36 atoms in the conventional cell
Cell: a = 6.764 Å, b = 6.235 Å, c = 8.858 Å, β = 91.01 °
Fe ×4 at 0.5072 0.5000 0.8267; neighbours 3 O at 1.89–1.92 Å, 3 F at 1.98–2.04 Å
Fe ×2 at 0.5000 0.5000 0.5000; neighbours 4 O at 1.85–1.87 Å, 2 F at 2.09 Å
Fe ×4 at 0.9678 0.5000 0.6662; neighbours 5 O at 1.94–1.98 Å, 1 F at 2.19 Å
Fe ×2 at 0.0000 0.5000 0.0000; neighbours 4 O at 1.84 Å, 2 F at 2.08 Å
O ×4 at 0.3196 0.5000 0.3381; neighbours 3 Fe at 1.87–1.94 Å
O ×8 at 0.9922 0.6935 0.8433; neighbours 3 Fe at 1.84–1.98 Å
O ×4 at 0.0000 0.7039 0.5000; neighbours 3 Fe at 1.85–1.96 Å
F ×4 at 0.2923 0.5000 0.6712; neighbours 3 Fe at 1.99–2.19 Å
F ×4 at 0.3080 0.5000 0.9976; neighbours 3 Fe at 1.98–2.08 Å
Volume 93.4 Å³ per formula unit, formation energy -1.790 eV/atom